# Crystal structure (calculated, ±0.03 eV/atom)

FeP2O7
Space group P2_1/c (No. 14), 40 atoms in the conventional cell
Cell: a = 6.796 Å, b = 8.653 Å, c = 9.292 Å, β = 107.07 °
Fe ×4 at 0.3344 0.9324 0.2087; neighbours 5 O at 1.89–1.99 Å
P ×4 at 0.4778 0.2912 0.5351; neighbours 4 O at 1.51–1.60 Å
P ×4 at 0.8993 0.7596 0.2276; neighbours 4 O at 1.49–1.57 Å
O ×4 at 0.5224 0.8659 0.3907; neighbours 1 P at 1.52 Å, 1 Fe at 1.89 Å
O ×4 at 0.7518 0.8167 0.0724; neighbours 2 P at 1.57–1.60 Å
O ×4 at 0.1150 0.7145 0.7232; neighbours 1 P at 1.50 Å, 1 Fe at 1.99 Å
O ×4 at 0.8400 0.8999 0.7594; neighbours 1 P at 1.49 Å, 1 Fe at 1.95 Å
O ×4 at 0.3750 0.7931 0.0587; neighbours 1 P at 1.51 Å, 1 Fe at 1.92 Å
O ×4 at 0.5070 0.0790 0.1474; neighbours 1 P at 1.51 Å, 1 Fe at 1.92 Å
O ×4 at 0.1093 0.1212 0.6475; neighbours 1 P at 1.57 Å
Volume 130.6 Å³ per formula unit, formation energy -1.980 eV/atom